# Polymorphs of Li8NiO5F (calculated, ±2 kcal/mol)

A) P6_3, 138.9 Å³ per formula unit, energy above the lowest 1.6 kcal/mol
   Li: 3 to 4 O at 1.86–2.17 Å, 0 to 1 F at 2.01–2.13 Å
   Ni: 4 O at 1.82–1.96 Å
   O: 0 to 1 Ni at 1.82–1.96 Å, 4 to 7 Li at 1.86–2.17 Å
   F: 6 Li at 2.01–2.13 Å

B) P1, 123.1 Å³ per formula unit, energy above the lowest 0.0 kcal/mol
   Li: 0 to 1 F at 1.85–2.29 Å, 3 to 4 O at 1.84–2.17 Å
   Ni: 5 O at 1.90–2.11 Å
   O: 5 to 6 Li at 1.84–2.17 Å, 1 Ni at 1.90–2.11 Å
   F: 6 Li at 1.85–2.29 Å

* * *

# Polymorphs of Li3NiF6 (±1.5 kcal/mol)

A) Pna2_1, 95.0 Å³ per formula unit, relative energy 0.0 kcal/mol; a = 9.451 Å, b = 8.329 Å, c = 4.825 Å
   Li: 5 to 6 F at 1.84–2.27 Å
   Ni: 6 F at 1.80–2.00 Å
   F: 2 to 4 Li at 1.84–2.27 Å, 1 Ni at 1.80–2.00 Å
B) P-1, 94.8 Å³ per formula unit, relative energy 4.0 kcal/mol; a = 4.923 Å, b = 4.980 Å, c = 5.191 Å, α = 64.2 °, β = 62.4 °, γ = 60.9 °
   Li: 6 F at 1.84–2.37 Å
   Ni: 6 F at 1.81–1.98 Å
   F: 1 Ni at 1.81–1.98 Å, 3 Li at 1.84–2.37 Å

* * *

# Bond lengths by coordination number

| bond | neighbours | average length, median (Å) | average length, middle 80% (Å) | crystals | example |
| --- | --- | --- | --- | --- | --- |
| Ni(III)–F | 6 | 1.89 | 1.88–1.92 | 29 | K2NaNiF6 |

* * *

# Lowest-energy products of mixtures of solids, 0 K

3 NiF2 + 2 Pr ⟶ 3 Ni + 2 PrF3
Formation energies (kJ/mol): NiF2 -660; Pr 0; Ni 0; PrF3 -1700.
ΔE = 3×(0) + 2×(-1700) − 3×(-660) − 2×(0) = -1420 ± 20 kJ/mol

EuTe + Be: no products of lower energy found

Pm2O3 + 2 Gd ⟶ 2 Pm + Gd2O3
Formation energies (kJ/mol): Pm2O3 -1834; Gd 0; Pm 0; Gd2O3 -1839.
ΔE = 2×(0) + 1×(-1839) − 1×(-1834) − 2×(0) = -5 ± 13 kJ/mol

5 PtS + 3 Np2S5 ⟶ 2 Np3S5 + 5 PtS2
Formation energies (kJ/mol): PtS -79.1; Np2S5 -1053.3; Np3S5 -1539.6; PtS2 -107.2.
ΔE = 2×(-1539.6) + 5×(-107.2) − 5×(-79.1) − 3×(-1053.3) ≈ -60 ± 70 kJ/mol

3 Sb2O5 + 6 Np ⟶ 4 Sb + 6 NpO2 + Sb2O3
Formation energies (kJ/mol): Sb2O5 -1018.1; Np 0.0; Sb 0.0; NpO2 -1064.4; Sb2O3 -714.8.
ΔE = 4×(0.0) + 6×(-1064.4) + 1×(-714.8) − 3×(-1018.1) − 6×(0.0) ≈ -4047 ± 50 kJ/mol

2 TbI3 + 3 Ca ⟶ 2 Tb + 3 CaI2
Formation energies (kJ/mol): TbI3 -579.6; Ca 0.0; Tb 0.0; CaI2 -537.3.
ΔE = 2×(0.0) + 3×(-537.3) − 2×(-579.6) − 3×(0.0) ≈ -453 ± 20 kJ/mol

NaF + Be: no products of lower energy found

FeI2 + BiI3: no products of lower energy found

B2O3 + Bi: no products of lower energy found

ScBr3 + PaBr5: no products of lower energy found

* * *

# Polymorphs of LiNiOF (±0.6 kcal/mol)

a) P4/mmm, 34.4 Å³ per formula unit, energy above the lowest 0.8 kcal/mol; a = 2.905 Å, c = 12.244 Å
   Li (0.000, 0.000, 0.662): 5 F at 1.98–2.05 Å, 1 O at 2.04 Å
   Li (0.500, 0.500, 0.500): 6 F at 1.93–2.05 Å
   Ni (0.500, 0.500, 0.830): 5 O at 2.05–2.08 Å, 1 F at 2.12 Å
   Ni (0.000, 0.000, 0.000): 6 O at 2.05–2.10 Å
   O (0.000, 0.000, 0.828): 1 Li at 2.04 Å, 5 Ni at 2.05–2.10 Å
   O (0.500, 0.500, 0.000): 6 Ni at 2.05–2.08 Å
   F (0.500, 0.500, 0.658): 5 Li at 1.93–2.05 Å, 1 Ni at 2.12 Å
   F (0.000, 0.000, 0.500): 6 Li at 1.98–2.05 Å

b) P4/nmm, 34.4 Å³ per formula unit, energy above the lowest 0.0 kcal/mol; a = 2.908 Å, c = 16.269 Å; origin choice 2
   Li (0.750, 0.750, 0.319): 5 F at 1.97–2.06 Å, 1 O at 2.04 Å
   Li (0.250, 0.250, 0.441): 6 F at 1.93–2.06 Å
   Ni (0.750, 0.750, 0.808): 5 O at 2.06–2.08 Å, 1 F at 2.12 Å
   Ni (0.250, 0.250, 0.935): 6 O at 2.06–2.10 Å
   O (0.250, 0.250, 0.806): 1 Li at 2.04 Å, 5 Ni at 2.06–2.09 Å
   O (0.750, 0.750, 0.936): 6 Ni at 2.06–2.10 Å
   F (0.250, 0.250, 0.322): 5 Li at 1.94–2.06 Å, 1 Ni at 2.12 Å
   F (0.750, 0.750, 0.440): 6 Li at 1.93–2.06 Å

* * *

# Polymorphs of Li6NiOF6 (±2 kcal/mol)

1) Immm, 114.7 Å³ per formula unit, energy above the lowest 22.3 kcal/mol; a = 2.902 Å, b = 3.917 Å, c = 20.175 Å
   Li (0.500, 0.500, 0.933): 4 F at 1.96–2.16 Å, 2 O at 1.99 Å
   Li (0.000, 0.000, 0.851): 6 F at 1.96–2.09 Å
   Li (0.500, 0.500, 0.787): 6 F at 1.96–2.06 Å
   Ni (0.500, 0.500, 0.500): 2 O at 1.96 Å, 4 F at 2.09 Å
   O (0.000, 0.500, 0.000): 2 Ni at 1.96 Å, 4 Li at 1.99 Å
   F (0.500, 0.000, 0.925): 4 Li at 1.96–2.09 Å, 2 Ni at 2.09 Å
   F (0.000, 0.500, 0.854): 6 Li at 1.96–2.16 Å
   F (0.500, 0.000, 0.785): 6 Li at 1.96–2.06 Å

2) I4/mmm, 113.7 Å³ per formula unit, energy above the lowest 0.0 kcal/mol; a = 2.843 Å, c = 28.118 Å
   Li (0.000, 0.000, 0.573): 5 F at 2.01 Å, 1 O at 2.07 Å
   Li (0.500, 0.500, 0.645): 6 F at 1.96–2.01 Å
   Li (0.000, 0.000, 0.715): 6 F at 1.97–2.01 Å
   Ni (0.500, 0.500, 0.500): 4 O at 2.01 Å, 2 F at 2.12 Å
   O (0.500, 0.500, 0.000): 4 Ni at 2.01 Å, 2 Li at 2.07 Å
   F (0.500, 0.500, 0.575): 5 Li at 1.96–2.01 Å, 1 Ni at 2.12 Å
   F (0.000, 0.000, 0.645): 6 Li at 1.97–2.01 Å
   F (0.500, 0.500, 0.715): 6 Li at 1.96–2.01 Å